Polymorphs of TaO2 (computed, ±7 meV/atom)

1) Cm, 35.9 Å³ per formula unit, relative energy 204 meV/atom
   Ta: 5 to 6 O at 1.84–2.63 Å, 0 to 1 Ta at 2.84 Å
   O: 2 to 4 Ta at 1.84–2.63 Å

2) I4_1/a, 34.8 Å³ per formula unit, relative energy 0 meV/atom
   Ta: 6 O at 1.94–2.14 Å, 1 Ta at 2.67 Å
   O: 3 Ta at 1.94–2.14 Å

3) P4_2/mnm, 34.9 Å³ per formula unit, relative energy 50 meV/atom
   Ta: 6 O at 2.00–2.07 Å, 2 Ta at 2.86 Å
   O: 3 Ta at 2.00–2.07 Å


Polymorphs of TaO3 (±3 kJ/mol)

1) Pmc2_1, 58.2 Å³ per formula unit, energy above the lowest 0.0 kJ/mol
   Ta: 6 O at 1.89–2.12 Å
   O: 2 Ta at 1.92 Å
   O: 2 Ta at 2.08–2.12 Å
   O: 2 Ta at 1.89–1.92 Å

2) P2_1/m, 40.5 Å³ per formula unit, energy above the lowest 8.6 kJ/mol
   Ta: 8 O at 2.01–2.25 Å
   O: 2 Ta at 2.01 Å
   O: 4 Ta at 2.12–2.25 Å
   O: 2 Ta at 2.01 Å